# Crystal structures (calculated, machine-learned potential, ±6 kJ/mol per atom)

Ti2FeIr
Space group Fm-3m (No. 225), 16 atoms in the conventional cell
Cell: a = 6.093 Å
Ti ×8; neighbours 4 Ir at 2.64 Å, 4 Fe at 2.64 Å, 6 Ti at 3.05 Å
Fe ×4; neighbours 8 Ti at 2.64 Å, 6 Ir at 3.05 Å
Ir ×4; neighbours 8 Ti at 2.64 Å, 6 Fe at 3.05 Å
Volume 56.5 Å³ per formula unit, formation energy −240 kJ/mol
Same arrangement of atoms: YbLuPd2, Sc2CoCu, V2TcOs, ScZrCo2

---

Ba3ZnN2O
Space group P4/mmm (No. 123), 7 atoms in the conventional cell
Cell: a = 4.072 Å, c = 9.206 Å
Ba ×2; neighbours 1 O at 2.58 Å, 4 N at 2.88 Å
Ba ×1; neighbours 2 N at 2.76 Å, 4 O at 2.88 Å
Zn ×1; neighbours 2 N at 1.84 Å
N ×2; neighbours 1 Zn at 1.84 Å, 5 Ba at 2.76–2.88 Å
O ×1; neighbours 6 Ba at 2.58–2.88 Å
Volume 152.6 Å³ per formula unit, formation energy −807 kJ/mol

---

Pu2HgGe
Space group Fm-3m (No. 225), 16 atoms in the conventional cell
Cell: a = 7.278 Å
Pu ×8; neighbours 4 Ge at 3.15 Å, 4 Hg at 3.15 Å, 6 Pu at 3.64 Å
Hg ×4; neighbours 8 Pu at 3.15 Å
Ge ×4; neighbours 8 Pu at 3.15 Å
Volume 96.4 Å³ per formula unit, formation energy −192 kJ/mol
Same arrangement of atoms: Tm2RuAl, Y2CdAl, Nd2AgIn, Gd2ZnAl

---

HoTiClO3
Space group C2/m (No. 12), 24 atoms in the conventional cell
Cell: a = 9.685 Å, b = 3.880 Å, c = 9.744 Å, β = 106.80 °
Ho ×4; neighbours 4 O at 2.15–2.46 Å, 4 Cl at 2.80–3.09 Å
Ti ×4; neighbours 6 O at 1.83–2.10 Å
Cl ×4; neighbours 4 Ho at 2.80–3.09 Å
O ×4; neighbours 1 Ti at 1.86 Å, 2 Ho at 2.15 Å
O ×4; neighbours 3 Ti at 1.99–2.10 Å, 1 Ho at 2.46 Å
O ×4; neighbours 2 Ti at 1.83–2.04 Å, 1 Ho at 2.18 Å
Volume 87.6 Å³ per formula unit, formation energy −1971 kJ/mol

---

LiNbP2O7
Space group P2_1 (No. 4), 22 atoms in the conventional cell
Cell: a = 4.897 Å, b = 8.552 Å, c = 7.067 Å, β = 107.89 °
Li ×2; neighbours 4 O at 1.97–2.02 Å
Nb ×2; neighbours 6 O at 2.08–2.19 Å
P ×2; neighbours 4 O at 1.51–1.59 Å
P ×2; neighbours 4 O at 1.51–1.61 Å
O ×2; neighbours 1 P at 1.51 Å, 1 Nb at 2.08 Å
O ×2; neighbours 1 P at 1.51 Å, 1 Li at 2.00 Å, 1 Nb at 2.19 Å
O ×2; neighbours 1 P at 1.52 Å, 1 Li at 1.97 Å, 1 Nb at 2.16 Å
O ×2; neighbours 1 P at 1.51 Å, 1 Li at 2.02 Å, 1 Nb at 2.17 Å
O ×2; neighbours 1 P at 1.52 Å, 1 Li at 1.98 Å, 1 Nb at 2.14 Å
O ×2; neighbours 1 P at 1.52 Å, 1 Nb at 2.08 Å
O ×2; neighbours 2 P at 1.59–1.61 Å
Volume 140.8 Å³ per formula unit, formation energy −2653 kJ/mol

---

CuLa2O4
Space group I4/mmm (No. 139), 14 atoms in the conventional cell
Cell: a = 3.987 Å, c = 12.490 Å
La ×4; neighbours 8 O at 2.37–2.72 Å
Cu ×2; neighbours 4 O at 1.99 Å
O ×4; neighbours 2 Cu at 1.99 Å, 4 La at 2.72 Å
O ×4; neighbours 4 La at 2.37 Å
Volume 99.3 Å³ per formula unit, formation energy −1967 kJ/mol
Same arrangement of atoms: CuY2O4, CuPr2O4, CuTm2O4, CuGd2O4

---

NO2
Space group Im-3 (No. 204), 36 atoms in the conventional cell
Cell: a = 8.420 Å
N ×12; neighbours 2 O at 1.19 Å
O ×24; neighbours 1 N at 1.19 Å
Volume 49.7 Å³ per formula unit, formation energy −19 kJ/mol

---

MoW3Te2Se2S4
Space group P3m1 (No. 156), 12 atoms in the conventional cell
Cell: a = 3.264 Å, c = 35.765 Å
Te ×1; neighbours 3 W at 2.68 Å, 6 Te at 3.26 Å
Te ×1; neighbours 3 W at 2.68 Å, 6 Te at 3.26 Å
Mo ×1; neighbours 6 Se at 2.52 Å
W ×1; neighbours 6 S at 2.43 Å
W ×1; neighbours 6 Te at 2.68 Å, 6 W at 3.26 Å
W ×1; neighbours 6 S at 2.43 Å
Se ×1; neighbours 3 Mo at 2.52 Å
Se ×1; neighbours 3 Mo at 2.52 Å
S ×1; neighbours 3 W at 2.43 Å
S ×1; neighbours 3 W at 2.43 Å
S ×1; neighbours 3 W at 2.43 Å
S ×1; neighbours 3 W at 2.43 Å
Volume 330.0 Å³ per formula unit, formation energy −691 kJ/mol